Relaxed crystal structure (computed, ±0.03 eV per atom)

LiNiPO4
Space group Cc (No. 9), 224 atoms in the conventional cell
Cell: a = 17.194 Å, b = 9.919 Å, c = 16.482 Å, β = 111.25 °
Li ×4 at 0.6936 0.9374 0.0630; neighbours 4 O at 1.88–1.96 Å
Li ×4 at 0.9438 0.1880 0.0626; neighbours 4 O at 1.88–1.96 Å
Li ×4 at 0.9282 0.9335 0.3202; neighbours 4 O at 1.91–2.03 Å
Li ×4 at 0.1579 0.7988 0.8185; neighbours 4 O at 1.90–2.01 Å
Li ×4 at 0.2186 0.0393 0.5635; neighbours 4 O at 1.90–1.97 Å
Li ×4 at 0.4092 0.0477 0.8195; neighbours 4 O at 1.88–2.00 Å
Li ×4 at 0.6799 0.1835 0.3191; neighbours 4 O at 1.89–1.99 Å
Li ×4 at 0.9690 0.2867 0.5640; neighbours 4 O at 1.89–1.97 Å
Ni ×4 at 0.0525 0.1803 0.4343; neighbours 4 O at 1.94–1.97 Å
Ni ×4 at 0.7822 0.9518 0.4336; neighbours 4 O at 1.95–1.97 Å
Ni ×4 at 0.3010 0.0717 0.9339; neighbours 4 O at 1.93–1.98 Å
Ni ×4 at 0.3189 0.8134 0.6771; neighbours 4 O at 1.96 Å
Ni ×4 at 0.0309 0.7014 0.4322; neighbours 4 O at 1.94–1.97 Å
Ni ×4 at 0.0713 0.0652 0.6765; neighbours 4 O at 1.96 Å
Ni ×4 at 0.0895 0.5449 0.6772; neighbours 4 O at 1.96 Å
Ni ×4 at 0.8430 0.2039 0.1779; neighbours 4 O at 1.96 Å
P ×4 at 0.0986 0.5439 0.8755; neighbours 4 O at 1.53 Å
P ×4 at 0.1181 0.0645 0.8761; neighbours 4 O at 1.53 Å
P ×4 at 0.3701 0.3142 0.8774; neighbours 4 O at 1.53 Å
P ×4 at 0.6550 0.2212 0.1286; neighbours 4 O at 1.53–1.55 Å
P ×4 at 0.8789 0.0534 0.6270; neighbours 4 O at 1.53–1.55 Å
P ×4 at 0.6280 0.6965 0.1259; neighbours 4 O at 1.53 Å
P ×4 at 0.9035 0.5275 0.6278; neighbours 4 O at 1.53 Å
P ×4 at 0.8468 0.7064 0.3755; neighbours 4 O at 1.53 Å
O ×4 at 0.8530 0.7689 0.2928; neighbours 1 P at 1.54 Å, 1 Ni at 1.96 Å, 1 Li at 2.03 Å
O ×4 at 0.8631 0.2687 0.2963; neighbours 1 P at 1.54 Å, 1 Ni at 1.96 Å, 1 Li at 1.97 Å
O ×4 at 0.9793 0.4661 0.6131; neighbours 1 P at 1.53 Å, 1 Li at 1.94 Å, 1 Ni at 1.97 Å
O ×4 at 0.1789 0.5092 0.9526; neighbours 1 P at 1.54 Å, 1 Li at 1.88 Å, 1 Ni at 1.95 Å
O ×4 at 0.0884 0.3031 0.3635; neighbours 1 P at 1.53 Å, 1 Li at 1.91 Å, 1 Ni at 1.94 Å
O ×4 at 0.8386 0.5530 0.3654; neighbours 1 P at 1.53 Å, 1 Li at 1.92 Å, 1 Ni at 1.94 Å
O ×4 at 0.3849 0.2122 0.9518; neighbours 1 P at 1.54 Å, 1 Li at 1.89 Å, 1 Ni at 1.95 Å
O ×4 at 0.0527 0.8968 0.6088; neighbours 1 P at 1.53 Å, 1 Li at 1.94 Å, 1 Ni at 1.97 Å
O ×4 at 0.1448 0.7201 0.7092; neighbours 1 P at 1.54 Å, 1 Li at 1.90 Å, 1 Ni at 1.96 Å
O ×4 at 0.2724 0.7382 0.8956; neighbours 1 P at 1.54 Å, 1 Ni at 1.97 Å, 1 Li at 2.01 Å
O ×4 at 0.0237 0.5120 0.3947; neighbours 1 P at 1.54 Å, 1 Ni at 1.97 Å, 1 Li at 2.00 Å
O ×4 at 0.8926 0.5285 0.2098; neighbours 1 P at 1.54 Å, 1 Li at 1.88 Å, 1 Ni at 1.96 Å
O ×4 at 0.5749 0.2705 0.0547; neighbours 1 P at 1.55 Å, 1 Ni at 1.94 Å, 1 Li at 1.97 Å
O ×4 at 0.1454 0.2231 0.7116; neighbours 1 P at 1.54 Å, 1 Li at 1.89 Å, 1 Ni at 1.97 Å
O ×4 at 0.0381 0.8564 0.3635; neighbours 1 P at 1.53 Å, 1 Li at 1.92 Å, 1 Ni at 1.94 Å
O ×4 at 0.6077 0.8028 0.0525; neighbours 1 P at 1.55 Å, 1 Ni at 1.94 Å, 1 Li at 1.95 Å
O ×4 at 0.1081 0.0159 0.2931; neighbours 1 P at 1.54 Å, 1 Ni at 1.96 Å, 1 Li at 2.01 Å
O ×4 at 0.2052 0.8879 0.6343; neighbours 1 P at 1.53 Å, 1 Li at 1.97 Å, 1 Ni at 1.97 Å
O ×4 at 0.9136 0.6810 0.6353; neighbours 1 P at 1.53 Å, 1 Li at 1.96 Å, 1 Ni at 1.97 Å
O ×4 at 0.6615 0.0673 0.1345; neighbours 1 P at 1.53 Å, 1 Li at 1.96 Å, 1 Ni at 1.97 Å
O ×4 at 0.7900 0.1052 0.3624; neighbours 1 P at 1.53 Å, 1 Li at 1.93 Å, 1 Ni at 1.96 Å
O ×4 at 0.8957 0.0269 0.2116; neighbours 1 P at 1.54 Å, 1 Li at 1.91 Å, 1 Ni at 1.96 Å
O ×4 at 0.4440 0.4127 0.9024; neighbours 1 P at 1.54 Å, 1 Ni at 1.97 Å, 1 Li at 1.99 Å
O ×4 at 0.9562 0.8637 0.1343; neighbours 1 P at 1.53 Å, 1 Li at 1.95 Å, 1 Ni at 1.97 Å
O ×4 at 0.1075 0.5211 0.2949; neighbours 1 P at 1.53 Å, 1 Ni at 1.96 Å, 1 Li at 1.99 Å
O ×4 at 0.4277 0.7546 0.9506; neighbours 1 P at 1.54 Å, 1 Li at 1.88 Å, 1 Ni at 1.95 Å
O ×4 at 0.2313 0.2200 0.6141; neighbours 1 P at 1.53 Å, 1 Li at 1.96 Å, 1 Ni at 1.98 Å
O ×4 at 0.8579 0.9445 0.5549; neighbours 1 P at 1.55 Å, 1 Li at 1.95 Å, 1 Ni at 1.95 Å
O ×4 at 0.1918 0.1634 0.9000; neighbours 1 P at 1.54 Å, 1 Ni at 1.98 Å, 1 Li at 1.98 Å
O ×4 at 0.3033 0.6467 0.6084; neighbours 1 P at 1.53 Å, 1 Li at 1.95 Å, 1 Ni at 1.97 Å
O ×4 at 0.8232 0.5166 0.0527; neighbours 1 P at 1.55 Å, 1 Ni at 1.93 Å, 1 Li at 1.95 Å
O ×4 at 0.1357 0.9607 0.9499; neighbours 1 P at 1.54 Å, 1 Li at 1.90 Å, 1 Ni at 1.95 Å
Volume 81.9 Å³ per formula unit, formation energy -15.62 eV per formula unit